Polymorphs of CsK2As (calculated, machine-learned potential, ±0.6 kcal/mol)

1) Fm-3m, 137.0 Å³ per formula unit, energy above the lowest 0.0 kcal/mol; a = 8.183 Å
   Cs (0.500, 0.500, 0.000): 8 K at 3.54 Å, 6 As at 4.09 Å, 12 Cs at 5.79 Å
   K (0.750, 0.250, 0.750): 4 Cs at 3.54 Å, 4 As at 3.54 Å, 6 K at 4.09 Å
   As (0.500, 0.500, 0.500): 8 K at 3.54 Å, 6 Cs at 4.09 Å

2) R-3m, 137.0 Å³ per formula unit, energy above the lowest 0.0 kcal/mol; a = 5.789 Å, c = 14.150 Å
   Cs (0.000, 0.000, 0.500): 8 K at 3.54 Å, 6 As at 4.09 Å, 12 Cs at 5.78 Å
   K (0.667, 0.333, 0.583): 4 As at 3.53–3.55 Å, 4 Cs at 3.54 Å, 6 K at 4.08–4.10 Å
   As (0.667, 0.333, 0.333): 8 K at 3.53–3.55 Å, 6 Cs at 4.09 Å

* * *

Cs2KAsQ6, Q = F, Cl and I, space group Fm-3m (No. 225) (±0.03 eV/atom)

compound,a (Å),volume per formula unit (Å³),Q–As distance (Å),formation energy from the elements (eV/atom)
Cs2KAsF6,9.160,192.1,2.04,-2.674
Cs2KAsCl6,10.767,312.0,2.47,-1.711
Cs2KAsI6,12.134,446.7,2.82,-1.083